## Crystal structures of BaSrSmNbO6 (computed, ±6 kJ/mol)

1) P222, 148.6 Å³ per formula unit, energy above the lowest 0.0 kJ/mol; a = 8.370 Å, b = 8.423 Å, c = 8.430 Å
   Ba: 12 O at 2.70–3.43 Å
   Sr: 8 to 12 O at 2.51–3.37 Å
   Sm: 6 O at 2.27–2.30 Å
   Nb: 6 O at 1.98–2.00 Å
   O: 1 Nb at 1.98–2.00 Å, 1 Sm at 2.27–2.30 Å, 1 to 3 Ba at 2.70–3.43 Å, 1 to 3 Sr at 2.51–3.37 Å
2) F-43m, 151.4 Å³ per formula unit, energy above the lowest 38.1 kJ/mol; a = 8.461 Å
   Ba: 12 O at 2.99 Å
   Sr: 12 O at 2.99 Å
   Sm: 6 O at 2.25 Å
   Nb: 6 O at 1.98 Å
   O: 1 Nb at 1.98 Å, 1 Sm at 2.25 Å, 2 Ba at 2.99 Å, 2 Sr at 2.99 Å

## Crystal structures of BaSrSmSeO6

1) F-43m, 143.4 Å³ per formula unit, relative energy 73.5 kJ/mol; a = 8.309 Å
   Ba: 12 O at 2.94 Å
   Sr: 12 O at 2.94 Å
   Sm: 6 O at 2.23 Å
   Se: 6 O at 1.92 Å
   O: 1 Se at 1.92 Å, 1 Sm at 2.23 Å, 2 Sr at 2.94 Å, 2 Ba at 2.94 Å

2) P1, 144.8 Å³ per formula unit, relative energy 7.0 kJ/mol; a = 5.788 Å, b = 5.987 Å, c = 8.359 Å, α = 90.8 °, β = 90.4 °, γ = 90.1 °
   Ba: 11 to 12 O at 2.55–3.45 Å
   Sr: 10 to 11 O at 2.42–3.36 Å
   Sm: 6 O at 2.07–2.41 Å
   Se: 3 to 6 O at 1.77–1.85 Å
   O: 0 to 1 Se at 1.77–1.85 Å, 1 Sm at 2.07–2.41 Å, 1 to 2 Ba at 2.55–3.45 Å, 1 to 2 Sr at 2.42–3.36 Å

3) P2, 145.2 Å³ per formula unit, relative energy 0.0 kJ/mol; a = 8.316 Å, b = 8.369 Å, c = 8.346 Å, β = 90.9 °
   Ba: 12 O at 2.56–3.58 Å
   Sr: 10 to 12 O at 2.41–3.25 Å
   Sm: 6 O at 2.08–2.41 Å
   Se: 3 to 6 O at 1.76–1.83 Å
   O: 0 to 1 Se at 1.76–1.83 Å, 1 Sm at 2.08–2.41 Å, 1 to 3 Sr at 2.41–3.25 Å, 1 to 3 Ba at 2.56–3.58 Å

## Crystal structures of BaSrSn2O6

a) P4/mmm, 134.4 Å³ per formula unit, relative energy 0.0 kJ/mol
   Ba: 12 O at 2.88–2.91 Å
   Sr: 12 O at 2.84–2.88 Å
   Sn: 6 O at 2.01–2.06 Å
   O: 2 Sn at 2.06 Å, 4 Ba at 2.88 Å
   O: 2 Sn at 2.01 Å, 4 Sr at 2.88 Å
   O: 2 Sn at 2.03 Å, 2 Sr at 2.84 Å, 2 Ba at 2.91 Å

b) Fm-3m, 134.5 Å³ per formula unit, relative energy 4.3 kJ/mol
   Ba: 12 O at 2.88 Å
   Sr: 12 O at 2.88 Å
   Sn: 6 O at 2.03 Å
   O: 2 Sn at 2.03 Å, 2 Sr at 2.88 Å, 2 Ba at 2.88 Å

## Crystal structures of BaSrTbBiO6

a) P4_2/nnm, 153.1 Å³ per formula unit, energy above the lowest 0.0 kJ/mol; a = 8.523 Å, c = 8.428 Å; origin choice 2
   Ba (0.750, 0.750, 0.750): 12 O at 2.77–3.26 Å
   Sr (0.750, 0.250, 0.250): 8 O at 2.75 Å
   Sr (0.250, 0.750, 0.250): 12 O at 2.52–3.25 Å
   Tb (0.000, 0.000, 0.000): 6 O at 2.24 Å
   Bi (0.500, 0.500, 0.500): 6 O at 2.08 Å
   O (0.741, 0.001, 0.042): 1 Bi at 2.08 Å, 1 Tb at 2.24 Å, 2 Sr at 2.75–3.25 Å, 2 Ba at 2.77–3.26 Å
   O (0.959, 0.041, 0.740): 1 Bi at 2.08 Å, 1 Tb at 2.24 Å, 1 Sr at 2.52 Å, 2 Ba at 3.05 Å
b) F-43m, 155.5 Å³ per formula unit, energy above the lowest 38.5 kJ/mol; a = 8.536 Å
   Ba (0.750, 0.750, 0.750): 12 O at 3.02 Å
   Sr (0.250, 0.250, 0.250): 12 O at 3.02 Å
   Tb (0.500, 0.000, 0.000): 6 O at 2.21 Å
   Bi (0.000, 0.000, 0.000): 6 O at 2.06 Å
   O (0.500, 0.000, 0.742): 1 Bi at 2.06 Å, 1 Tb at 2.21 Å, 2 Sr at 3.02 Å, 2 Ba at 3.02 Å

## Crystal structures of BaSrTbHfO6

a) P222, 146.0 Å³ per formula unit, relative energy 0.0 kJ/mol
   Ba: 12 O at 2.72–3.34 Å
   Sr: 12 O at 2.56–3.36 Å
   Tb: 6 O at 2.13–2.16 Å
   Hf: 6 O at 2.07–2.09 Å
   O: 1 Hf at 2.07–2.09 Å, 1 Tb at 2.13–2.16 Å, 1 to 3 Ba at 2.72–3.34 Å, 1 to 3 Sr at 2.56–3.36 Å

b) F-43m, 148.1 Å³ per formula unit, relative energy 22.3 kJ/mol
   Ba: 12 O at 2.97 Å
   Sr: 12 O at 2.97 Å
   Tb: 6 O at 2.13 Å
   Hf: 6 O at 2.07 Å
   O: 1 Hf at 2.07 Å, 1 Tb at 2.13 Å, 2 Sr at 2.97 Å, 2 Ba at 2.97 Å

## Crystal structures of BaSrTbSnO6 (±7 meV/atom)

A) F-43m, 144.4 Å³ per formula unit, energy above the lowest 13 meV/atom
   Ba: 12 O at 2.94 Å
   Sr: 12 O at 2.94 Å
   Tb: 6 O at 2.12 Å
   Sn: 6 O at 2.04 Å
   O: 1 Sn at 2.04 Å, 1 Tb at 2.12 Å, 2 Sr at 2.94 Å, 2 Ba at 2.94 Å
B) P222, 143.2 Å³ per formula unit, energy above the lowest 0 meV/atom
   Ba: 12 O at 2.73–3.26 Å
   Sr: 12 O at 2.60–3.28 Å
   Tb: 6 O at 2.12–2.15 Å
   Sn: 6 O at 2.05–2.06 Å
   O: 1 Sn at 2.05–2.06 Å, 1 Tb at 2.12–2.15 Å, 1 to 3 Ba at 2.73–3.26 Å, 1 to 3 Sr at 2.60–3.28 Å